Relaxed crystal structures (calculated, ±1.2 kcal/mol per atom)

Ta2Te3
Space group C2/m (No. 12), 20 atoms in the conventional cell
Cell: a = 14.384 Å, b = 3.480 Å, c = 12.136 Å, β = 122.64 °
Ta ×4 at 0.9165 0.5000 0.8556; neighbours 6 Te at 2.78–2.88 Å, 5 Ta at 3.00–3.48 Å
Ta ×4 at 0.2296 0.0000 0.3889; neighbours 5 Te at 2.77–2.85 Å, 6 Ta at 2.99–3.48 Å
Te ×4 at 0.4321 0.0000 0.6371; neighbours 4 Ta at 2.78–2.85 Å
Te ×4 at 0.6872 0.5000 0.7153; neighbours 3 Ta at 2.77 Å
Te ×4 at 0.6050 0.5000 0.9707; neighbours 4 Ta at 2.87 Å
Volume 127.9 Å³ per formula unit, formation energy -55 kcal/mol

NiTa2S5
Space group Cmcm (No. 63), 32 atoms in the conventional cell
Cell: a = 3.401 Å, b = 12.097 Å, c = 15.065 Å
Ta ×8 at 0.0000 0.2217 0.6090; neighbours 6 S at 2.42–2.55 Å, 2 Ni at 2.73 Å
Ni ×4 at 0.0000 0.3011 0.2500; neighbours 4 S at 2.21–2.26 Å, 4 Ta at 2.73 Å
S ×4 at 0.5000 0.1784 0.2500; neighbours 2 Ni at 2.26 Å, 2 Ta at 2.44 Å
S ×8 at 0.0000 0.1476 0.4506; neighbours 3 Ta at 2.49–2.55 Å
S ×8 at 0.5000 0.0836 0.8641; neighbours 1 Ni at 2.21 Å, 2 Ta at 2.42 Å
Volume 154.9 Å³ per formula unit, formation energy -190 kcal/mol

NaGaH3BP2O10
Space group C2 (No. 5), 72 atoms in the conventional cell
Cell: a = 10.333 Å, b = 8.074 Å, c = 9.058 Å, β = 116.54 °
Na ×2 at 0.0000 0.1369 0.0000; neighbours 8 O at 2.47–2.61 Å
Na ×2 at 0.0000 0.8613 0.5000; neighbours 8 O at 2.45–2.61 Å
Ga ×4 at 0.2474 0.7503 0.2452; neighbours 6 O at 1.91–2.00 Å
B ×2 at 0.0000 0.4695 0.5000; neighbours 4 O at 1.46 Å
B ×2 at 0.0000 0.5292 0.0000; neighbours 4 O at 1.46–1.47 Å
P ×4 at 0.7241 0.5631 0.4333; neighbours 4 O at 1.50–1.57 Å
P ×4 at 0.2806 0.4328 0.0740; neighbours 4 O at 1.52–1.56 Å
H ×4 at 0.2369 0.2414 0.2588; neighbours 1 O at 1.04 Å
H ×4 at 0.0076 0.3218 0.3197; neighbours 1 O at 0.97 Å
H ×4 at 0.9866 0.6857 0.1738; neighbours 1 O at 0.98 Å
O ×4 at 0.6755 0.4073 0.0641; neighbours 1 P at 1.52 Å, 1 Ga at 1.94 Å, 1 Na at 2.47 Å
O ×4 at 0.3257 0.5977 0.4372; neighbours 1 P at 1.50 Å, 1 Ga at 1.99 Å, 1 Na at 2.51 Å
O ×4 at 0.8898 0.5801 0.5034; neighbours 1 B at 1.46 Å, 1 P at 1.54 Å, 1 Na at 2.55 Å
O ×4 at 0.1124 0.4191 0.0020; neighbours 1 B at 1.46 Å, 1 P at 1.56 Å, 1 Na at 2.55 Å
O ×4 at 0.9364 0.3706 0.3489; neighbours 1 H at 0.97 Å, 1 B at 1.46 Å, 1 Ga at 2.00 Å
O ×4 at 0.0603 0.6305 0.1512; neighbours 1 H at 0.98 Å, 1 B at 1.47 Å, 1 Ga at 1.98 Å
O ×4 at 0.1607 0.1986 0.2950; neighbours 1 H at 1.04 Å, 1 P at 1.57 Å, 1 Na at 2.49 Å
O ×4 at 0.8453 0.8019 0.2079; neighbours 1 P at 1.52 Å, 1 Na at 2.45 Å
O ×4 at 0.6736 0.3919 0.3631; neighbours 1 P at 1.51 Å, 1 Ga at 1.94 Å, 1 Na at 2.61 Å
O ×4 at 0.3277 0.6087 0.1384; neighbours 1 P at 1.53 Å, 1 Ga at 1.91 Å, 1 Na at 2.61 Å
Volume 169.0 Å³ per formula unit, formation energy -924 kcal/mol

Na2LiDyCl6
Space group Fm-3m (No. 225), 40 atoms in the conventional cell
Cell: a = 10.123 Å
Na ×8 at 0.2500 0.7500 0.7500
Li ×4 at 0.0000 0.0000 0.0000; neighbours 6 Cl at 2.47 Å
Dy ×4 at 0.5000 0.0000 0.0000; neighbours 6 Cl at 2.59 Å
Cl ×24 at 0.7561 0.0000 0.0000; neighbours 1 Li at 2.47 Å, 1 Dy at 2.59 Å
Volume 259.3 Å³ per formula unit, formation energy -506 kcal/mol

EuC10
Space group Im-3 (No. 204), 132 atoms in the conventional cell
Cell: a = 10.907 Å
Eu ×12 at 0.2830 0.5000 0.0000; neighbours 22 C at 2.96–3.26 Å, 5 Eu at 3.89–4.73 Å
C ×48 at 0.2633 0.2877 0.5654; neighbours 3 C at 1.43 Å, 2 Eu at 2.96–3.26 Å
C ×48 at 0.3932 0.3682 0.7800; neighbours 3 C at 1.43 Å, 2 Eu at 3.04–3.14 Å
C ×24 at 0.8219 0.5000 0.4337; neighbours 3 C at 1.44 Å, 3 Eu at 3.06–3.15 Å
Volume 108.1 Å³ per formula unit, formation energy 45 kcal/mol

U2SbTe
Space group R-3m (No. 166), 12 atoms in the conventional cell
Cell: a = 4.404 Å, c = 21.370 Å
U ×6 at 0.3333 0.6667 0.4152; neighbours 3 Sb at 3.09 Å, 3 Te at 3.12 Å, 12 U at 4.32–4.43 Å
Sb ×3 at 0.3333 0.6667 0.6667; neighbours 6 U at 3.09 Å
Te ×3 at 0.0000 0.0000 0.5000; neighbours 6 U at 3.12 Å
Volume 119.7 Å³ per formula unit, formation energy -74 kcal/mol